## Relaxed crystal structures (computed, ±5 kJ/mol per atom)

### Ca5Cr3O13
Space group P2_1/m (No. 11), 42 atoms in the conventional cell
Cell: a = 9.553 Å, b = 6.984 Å, c = 9.628 Å, β = 118.89 °
Ca ×4 at 0.8265 0.5010 0.1769
Ca ×2 at 0.5077 0.7500 0.2746
Ca ×2 at 0.7195 0.7500 0.7160
Ca ×2 at 0.2827 0.7500 0.5122
Cr ×2 at 0.1257 0.7500 0.0948
Cr ×2 at 0.9074 0.7500 0.5350
Cr ×2 at 0.4744 0.7500 0.8828
O ×2 at 0.0013 0.7500 0.1674
O ×2 at 0.8143 0.7500 0.3330
O ×2 at 0.6763 0.7500 0.9894
O ×2 at 0.0274 0.7500 0.8972
O ×2 at 0.1116 0.7500 0.6353
O ×2 at 0.3629 0.7500 0.9776
O ×4 at 0.2411 0.5608 0.1574
O ×4 at 0.8537 0.5521 0.5986
O ×4 at 0.4106 0.5551 0.7623
O ×2 at 0.5009 0.7500 0.4958
Volume 281.2 Å³ per formula unit, formation energy -5284 kJ/mol

---

### MnSb2O6
Space group P-31m (No. 162), 9 atoms in the conventional cell
Cell: a = 5.189 Å, c = 4.609 Å
Mn ×1 at 0.0000 0.0000 0.0000
Sb ×2 at 0.3333 0.6667 0.5000
O ×6 at 0.6421 0.0000 0.7311
Volume 107.5 Å³ per formula unit, formation energy -1550 kJ/mol

---

### Sr2CuBi2O6
Space group C2/c (No. 15), 44 atoms in the conventional cell
Cell: a = 24.646 Å, b = 5.426 Å, c = 5.292 Å, β = 92.26 °
Sr ×8 at 0.1809 0.2462 0.9866
Cu ×4 at 0.2500 0.2500 0.5000
Bi ×8 at 0.0638 0.2695 0.4960
O ×8 at 0.2514 0.0004 0.7507
O ×8 at 0.0680 0.3522 0.8934
O ×8 at 0.1441 0.2219 0.4787
Volume 176.8 Å³ per formula unit, formation energy -1987 kJ/mol

---

### MgCd2
Space group Cmcm (No. 63), 12 atoms in the conventional cell
Cell: a = 8.978 Å, b = 5.260 Å, c = 5.234 Å
Mg ×4 at 0.5000 0.3181 0.2500
Cd ×8 at 0.3337 0.8231 0.2500
Volume 61.8 Å³ per formula unit, formation energy -19 kJ/mol

---

### Sr2BiSbO6
Space group Pn-3 (No. 201), 40 atoms in the conventional cell, origin choice 2
Cell: a = 8.365 Å
Sr ×2 at 0.2500 0.2500 0.2500
Sr ×6 at 0.7500 0.7500 0.2500
Bi ×4 at 0.5000 0.5000 0.5000
Sb ×4 at 0.0000 0.0000 0.0000
O ×24 at 0.9653 0.0420 0.2307
Volume 146.3 Å³ per formula unit, formation energy -2166 kJ/mol

---

### NdAl3B4O12
Space group R32 (No. 155), 60 atoms in the conventional cell
Cell: a = 9.303 Å, c = 7.270 Å
Nd ×3 at 0.0000 0.0000 0.0000
Al ×9 at 0.7768 0.6667 0.6667
B ×9 at 0.5590 0.0000 0.5000
B ×3 at 0.0000 0.0000 0.5000
O ×18 at 0.7012 0.1474 0.5250
O ×9 at 0.8510 0.8510 0.5000
O ×9 at 0.5899 0.5899 0.5000
Volume 181.7 Å³ per formula unit, formation energy -6189 kJ/mol

---

## Relaxed crystal structure (±0.05 eV per atom)

### Nb7As4
Space group C2/m (No. 12), 44 atoms in the conventional cell
Cell: a = 15.337 Å, b = 3.509 Å, c = 14.168 Å, β = 104.64 °
Nb ×2 at 0.5000 0.5000 0.5000; neighbours 4 As at 2.58–2.72 Å, 10 Nb at 2.99–3.51 Å
Nb ×2 at 0.0000 0.5000 0.0000; neighbours 4 As at 2.66–2.69 Å, 10 Nb at 2.90–3.51 Å
Nb ×4 at 0.5700 0.0000 0.6740; neighbours 5 As at 2.65–3.13 Å, 11 Nb at 2.93–3.67 Å
Nb ×4 at 0.8046 0.0000 0.1909; neighbours 4 As at 2.55–2.76 Å, 10 Nb at 2.93–3.51 Å
Nb ×4 at 0.7891 0.0000 0.7009; neighbours 5 As at 2.53–2.65 Å, 10 Nb at 2.93–3.51 Å
Nb ×4 at 0.6655 0.0000 0.4704; neighbours 5 As at 2.62–2.97 Å, 11 Nb at 3.07–3.67 Å
Nb ×4 at 1.0000 0.0000 0.8375; neighbours 5 As at 2.56–2.63 Å, 10 Nb at 2.90–3.55 Å
Nb ×4 at 0.8210 0.0000 0.9550; neighbours 5 As at 2.64–2.85 Å, 12 Nb at 3.01–3.55 Å
As ×4 at 0.8263 0.0000 0.3901; neighbours 9 Nb at 2.59–2.97 Å
As ×4 at 0.6292 0.0000 0.9020; neighbours 9 Nb at 2.55–3.13 Å
As ×4 at 0.6287 0.0000 0.1662; neighbours 8 Nb at 2.63–2.70 Å
As ×4 at 0.9367 0.0000 0.6519; neighbours 7 Nb at 2.53–2.68 Å
Volume 184.5 Å³ per formula unit, formation energy -7.77 eV per formula unit